# Crystal structures (computed, machine-learned potential, ±0.05 eV/atom)

### LiMn3O4F2
Space group P1 (No. 1), 10 atoms in the conventional cell
Cell: a = 4.820 Å, b = 5.164 Å, c = 5.272 Å, α = 62.77 °, β = 89.24 °, γ = 63.99 °
Li ×1 at 0.9366 0.2217 0.6255; neighbours 2 F at 1.85–2.37 Å, 3 O at 1.96–2.08 Å
Mn ×1 at 0.1487 0.7056 0.4462; neighbours 4 O at 1.89–1.99 Å, 2 F at 2.16–2.27 Å, 1 Mn at 2.71 Å
Mn ×1 at 0.3156 0.3192 0.0385; neighbours 4 O at 1.86–2.04 Å, 2 F at 1.93–2.24 Å, 1 Mn at 2.71 Å
Mn ×1 at 0.6525 0.7042 0.9646; neighbours 4 O at 1.90–1.96 Å, 2 F at 2.09–2.27 Å
O ×1 at 0.3806 0.8745 0.1870; neighbours 3 Mn at 1.90–1.94 Å
O ×1 at 0.2979 0.7535 0.7541; neighbours 3 Mn at 1.90–2.01 Å, 1 Li at 2.04 Å
O ×1 at 0.9477 0.5133 0.7606; neighbours 3 Mn at 1.86–1.99 Å, 1 Li at 1.96 Å
O ×1 at 0.0224 0.5336 0.2489; neighbours 3 Mn at 1.89–2.04 Å, 1 Li at 2.08 Å
F ×1 at 0.7215 0.1821 0.2517; neighbours 3 Mn at 1.93–2.27 Å, 1 Li at 2.37 Å
F ×1 at 0.5765 0.1922 0.7228; neighbours 1 Li at 1.85 Å, 3 Mn at 2.09–2.27 Å
Volume 101.9 Å³ per formula unit, formation energy -2.288 eV/atom

---

### BeVRu2
Space group Fm-3m (No. 225), 16 atoms in the conventional cell
Cell: a = 5.785 Å
Be ×4 at 0.5000 0.0000 0.0000; neighbours 8 Ru at 2.50 Å, 6 V at 2.89 Å
V ×4 at 0.5000 0.5000 0.0000; neighbours 8 Ru at 2.50 Å, 6 Be at 2.89 Å
Ru ×8 at 0.7500 0.7500 0.2500; neighbours 4 Be at 2.50 Å, 4 V at 2.50 Å, 6 Ru at 2.89 Å
Volume 48.4 Å³ per formula unit, formation energy -0.343 eV/atom